Crystal structures (calculated, ±0.03 eV per atom)

BaCa2I6
Space group P2_1/c (No. 14), 36 atoms in the conventional cell
Cell: a = 8.800 Å, b = 10.335 Å, c = 17.545 Å, β = 115.99 °
Ba ×4 at 0.6339 0.1260 0.4127; neighbours 9 I at 3.38–4.33 Å
Ca ×4 at 0.1759 0.1346 0.0815; neighbours 8 I at 3.18–3.67 Å
Ca ×4 at 0.8895 0.5645 0.7142; neighbours 6 I at 3.07–3.21 Å
I ×4 at 0.5783 0.8178 0.4593; neighbours 1 Ca at 3.18 Å, 2 Ba at 3.38–3.54 Å
I ×4 at 0.8030 0.8632 0.7272; neighbours 3 Ca at 3.20–3.28 Å, 1 Ba at 3.54 Å
I ×4 at 0.9070 0.1950 0.8689; neighbours 3 Ca at 3.07–3.67 Å, 1 Ba at 3.38 Å
I ×4 at 0.7729 0.4262 0.5384; neighbours 3 Ca at 3.14–3.35 Å, 1 Ba at 3.69 Å
I ×4 at 0.9815 0.5907 0.9037; neighbours 2 Ca at 3.07–3.22 Å, 2 Ba at 3.52–3.85 Å
I ×4 at 0.4593 0.4982 0.2932; neighbours 2 Ca at 3.08–3.31 Å, 2 Ba at 3.59–4.33 Å
Volume 358.6 Å³ per formula unit, formation energy -16.76 eV per formula unit

BaCaI4
Space group R-3m (No. 166), 18 atoms in the conventional cell
Cell: a = 5.657 Å, c = 27.132 Å
Ba ×3 at 0.0000 0.0000 0.0000; neighbours 8 I at 3.51–3.54 Å
Ca ×3 at 0.3333 0.6667 0.1667; neighbours 8 I at 3.25–3.41 Å
I ×6 at 0.3333 0.6667 0.2864; neighbours 1 Ca at 3.25 Å, 3 Ba at 3.51 Å
I ×6 at 0.6667 0.3333 0.2027; neighbours 3 Ca at 3.41 Å, 1 Ba at 3.54 Å
Volume 250.7 Å³ per formula unit, formation energy -11.29 eV per formula unit

BaCaI4
Space group P-1 (No. 2), 12 atoms in the conventional cell
Cell: a = 6.463 Å, b = 9.674 Å, c = 9.749 Å, α = 61.32 °, β = 73.77 °, γ = 73.09 °
Ba ×2 at 0.3303 0.7629 0.0193; neighbours 7 I at 3.38–3.49 Å
Ca ×2 at 0.3336 0.2643 0.5064; neighbours 7 I at 3.13–3.54 Å
I ×2 at 0.2238 0.6418 0.4280; neighbours 3 Ca at 3.25–3.54 Å, 1 Ba at 3.49 Å
I ×2 at 0.7596 0.8249 0.1220; neighbours 1 Ca at 3.21 Å, 3 Ba at 3.46–3.49 Å
I ×2 at 0.2129 0.3916 0.1717; neighbours 1 Ca at 3.13 Å, 2 Ba at 3.38 Å
I ×2 at 0.2305 0.9176 0.6400; neighbours 2 Ca at 3.16–3.22 Å, 1 Ba at 3.43 Å
Volume 252.2 Å³ per formula unit, formation energy -11.57 eV per formula unit

BaCaI4
Space group P4/mmm (No. 123), 6 atoms in the conventional cell
Cell: a = 5.601 Å, c = 8.007 Å
Ba ×1 at 0.0000 0.0000 0.0000; neighbours 8 I at 3.51 Å
Ca ×1 at 0.5000 0.5000 0.5000; neighbours 8 I at 3.38 Å
I ×4 at 0.5000 0.0000 0.2634; neighbours 2 Ca at 3.38 Å, 2 Ba at 3.51 Å
Volume 251.2 Å³ per formula unit, formation energy -11.26 eV per formula unit

Ba2CaI6
Space group C2/c (No. 15), 36 atoms in the conventional cell
Cell: a = 9.140 Å, b = 15.604 Å, c = 9.816 Å, β = 90.84 °
Ba ×8 at 0.0566 0.3373 0.9886; neighbours 9 I at 3.36–4.09 Å
Ca ×4 at 0.0000 0.0464 0.7500; neighbours 8 I at 3.23–3.35 Å
I ×8 at 0.1789 0.4763 0.6563; neighbours 1 Ca at 3.25 Å, 3 Ba at 3.36–4.09 Å
I ×8 at 0.7288 0.7115 0.7078; neighbours 1 Ca at 3.35 Å, 4 Ba at 3.62–3.79 Å
I ×8 at 0.0649 0.1197 0.0524; neighbours 2 Ca at 3.23–3.30 Å, 2 Ba at 3.45–3.55 Å
Volume 350.0 Å³ per formula unit, formation energy -17.46 eV per formula unit

Ba2CaI6
Space group P3 (No. 143), 27 atoms in the conventional cell
Cell: a = 13.078 Å, c = 7.969 Å
Ba ×3 at 0.3332 0.2576 1.0000; neighbours 8 I at 3.36–3.78 Å
Ba ×3 at 0.3344 0.9396 0.5001; neighbours 8 I at 3.39–4.12 Å
Ca ×1 at 0.6667 0.3333 0.4033; neighbours 6 I at 3.08–3.13 Å
Ca ×1 at 0.3333 0.6667 0.0016; neighbours 6 I at 3.15 Å
Ca ×1 at 0.0000 0.0000 0.5955; neighbours 6 I at 3.08–3.12 Å
I ×3 at 0.3721 0.5011 0.7552; neighbours 1 Ca at 3.15 Å, 3 Ba at 3.39–4.12 Å
I ×3 at 0.6118 0.4887 0.1629; neighbours 1 Ca at 3.13 Å, 3 Ba at 3.57–3.78 Å
I ×3 at 0.4643 0.2209 0.6605; neighbours 1 Ca at 3.08 Å, 2 Ba at 3.36–3.44 Å
I ×3 at 0.5373 0.8331 0.2481; neighbours 1 Ca at 3.15 Å, 3 Ba at 3.40–4.09 Å
I ×3 at 0.7902 0.8449 0.8362; neighbours 1 Ca at 3.12 Å, 3 Ba at 3.59–3.78 Å
I ×3 at 0.9123 0.1140 0.3375; neighbours 1 Ca at 3.08 Å, 2 Ba at 3.36–3.44 Å
Volume 393.5 Å³ per formula unit, formation energy -17.67 eV per formula unit

BaCa2I6
Space group Pmn2_1 (No. 31), 18 atoms in the conventional cell
Cell: a = 11.481 Å, b = 8.639 Å, c = 7.674 Å
Ba ×2 at 0.0000 0.1356 0.5531; neighbours 8 I at 3.39–3.96 Å
Ca ×4 at 0.2463 0.7390 0.5201; neighbours 6 I at 3.07–3.17 Å
I ×4 at 0.8121 0.9387 0.8496; neighbours 2 Ca at 3.13–3.17 Å, 2 Ba at 3.57–3.96 Å
I ×2 at 0.5000 0.2185 0.8617; neighbours 2 Ca at 3.10 Å, 1 Ba at 3.39 Å
I ×2 at 0.5000 0.6962 0.6514; neighbours 2 Ca at 3.10 Å, 1 Ba at 3.41 Å
I ×4 at 0.1839 0.4243 0.6808; neighbours 2 Ca at 3.07 Å, 1 Ba at 3.41 Å
Volume 380.6 Å³ per formula unit, formation energy -17.00 eV per formula unit

BaCa2I6
Space group Pbcn (No. 60), 36 atoms in the conventional cell
Cell: a = 7.234 Å, b = 27.004 Å, c = 8.088 Å
Ba ×4 at 0.0000 0.6192 0.2500; neighbours 6 I at 3.38–3.41 Å
Ca ×4 at 0.0000 0.9527 0.2500; neighbours 6 I at 3.10–3.13 Å
Ca ×4 at 0.0000 0.7142 0.7500; neighbours 6 I at 3.12–3.14 Å
I ×8 at 0.2405 0.9687 0.5630; neighbours 2 Ca at 3.10–3.13 Å, 1 Ba at 3.38 Å
I ×8 at 0.2420 0.7916 0.5615; neighbours 2 Ca at 3.12–3.14 Å, 1 Ba at 3.41 Å
I ×8 at 0.2539 0.6313 0.6004; neighbours 2 Ca at 3.13 Å, 1 Ba at 3.39 Å
Volume 395.0 Å³ per formula unit, formation energy -16.92 eV per formula unit